# MSmZn2 in Fm-3m (No. 225): M = La, Nd, Pm, Dy, Ho and Tm (computed, ±0.05 eV per atom)

compound  a (Å)  volume per formula unit (Å³)  energy of formation (eV per formula unit)
LaSmZn2   7.364  99.8                          -1.25
NdSmZn2   7.239  94.9                          -1.40
PmSmZn2   7.217  94.0                          -1.43
DySmZn2   7.143  91.1                          -1.44
HoSmZn2   7.125  90.4                          -1.45
TmSmZn2   7.106  89.7                          -1.42